Reaction energies between solids at 0 K (computed)

WO3 + 3 Eu2O3 = Eu6WO12   -1.80 ± 0.3 eV
UO3 + SO3 = USO6   -1.66 ± 0.18 eV
KF + 2 DyF3 = KDy2F7   -0.48 ± 0.07 eV
MnSe + K2Se = K2MnSe2   -0.69 ± 0.15 eV
5 Sb2S3 + 3 Cs2S = 2 Cs3Sb5S9   -5.37 ± 0.8 eV
SnS2 + Gd2S3 = Gd2SnS5   -0.09 ± 0.18 eV


BaO + 3 SrO → BaSr3O4
Formation energies (kJ/mol): BaO -552.8; SrO -593.2; BaSr3O4 -2299.6.
ΔE = 1×(-2299.6) − 1×(-552.8) − 3×(-593.2) ≈ 33 ± 13 kJ/mol

BiF3 + PbF2 → PbBiF5
Formation energies (kJ/mol): BiF3 -914; PbF2 -672; PbBiF5 -1568.
ΔE = 1×(-1568) − 1×(-914) − 1×(-672) = 18 ± 5 kJ/mol

V2O5 + HfO2 → HfV2O7
Formation energies (kJ/mol): V2O5 -1570; HfO2 -1122; HfV2O7 -2667.
ΔE = 1×(-2667) − 1×(-1570) − 1×(-1122) = 25 ± 16 kJ/mol

Dy2Te3 + CdTe → Dy2CdTe4
Formation energies (kJ/mol): Dy2Te3 -797; CdTe -103; Dy2CdTe4 -888.
ΔE = 1×(-888) − 1×(-797) − 1×(-103) = 12 ± 20 kJ/mol


RbF + 3 BiF3 = RbBi3F10   -0.63 ± 0.1 eV
Re2O7 + 3 Pr2O3 = 2 Pr3ReO8   -4.26 ± 0.4 eV
2 CaI2 + BaI2 = BaCa2I6   0.41 ± 0.07 eV
2 KF + ZnF2 = K2ZnF4   -0.57 ± 0.05 eV
SnF4 + HgF2 = HgSnF6   -0.49 ± 0.06 eV
Yb2Se3 + K2Se = 2 KYbSe2   -1.59 ± 0.2 eV
Li2O + Tb2O3 = 2 LiTbO2   0.00 ± 0.13 eV
SnS2 + Ce2S3 = Ce2SnS5   -0.30 ± 0.18 eV
3 Li2O + 2 HfO2 = Li6Hf2O7   -1.49 ± 0.2 eV
BF3 + ClF3 = BClF6   -0.33 ± 0.06 eV


NaCl + 4 LiCl ⟶ NaLi4Cl5
Formation energies (kcal/mol): NaCl −98.7; LiCl −98.0; NaLi4Cl5 −487.4.
ΔE = 1×(−487.4) − 1×(−98.7) − 4×(−98.0) ≈ 3 ± 1.7 kcal/mol

MgSe + Ho2Se3 ⟶ MgHo2Se4
Formation energies (kcal/mol): MgSe −70; Ho2Se3 −248; MgHo2Se4 −319.
ΔE = 1×(−319) − 1×(−70) − 1×(−248) = −1 ± 5 kcal/mol

2 PI3 + GaI3 ⟶ GaP2I9
Formation energies (kcal/mol): PI3 −5.6; GaI3 −53.7; GaP2I9 −70.7.
ΔE = 1×(−70.7) − 2×(−5.6) − 1×(−53.7) ≈ −6 ± 2 kcal/mol

PCl5 + AuCl3 ⟶ AuPCl8
Formation energies (kcal/mol): PCl5 −105; AuCl3 −29; AuPCl8 −150.
ΔE = 1×(−150) − 1×(−105) − 1×(−29) = −16 ± 1.7 kcal/mol

PCl5 + 2 TiCl4 ⟶ Ti2PCl13
Formation energies (kcal/mol): PCl5 −105; TiCl4 −198; Ti2PCl13 −517.
ΔE = 1×(−517) − 1×(−105) − 2×(−198) = −16 ± 3 kcal/mol

4 MoO3 + Ce2O3 ⟶ Ce2Mo4O15
Formation energies (kcal/mol): MoO3 −180; Ce2O3 −433; Ce2Mo4O15 −1212.
ΔE = 1×(−1212) − 4×(−180) − 1×(−433) = −59 ± 8 kcal/mol